Relaxed crystal structures (computed, machine-learned potential, ±0.03 eV/atom)

PbFe2Sb3O8
Space group C2 (No. 5), 56 atoms in the conventional cell
Cell: a = 12.005 Å, b = 11.878 Å, c = 5.997 Å, β = 90.36 °
Fe ×2 at 0.0000 0.0004 0.5000; neighbours 6 O at 2.02–2.04 Å
Fe ×2 at 0.5000 0.0028 0.0000; neighbours 6 O at 2.01–2.18 Å
Fe ×2 at 0.5000 0.0038 0.5000; neighbours 6 O at 1.97–2.10 Å
Fe ×2 at 0.0000 0.0005 0.0000; neighbours 6 O at 2.06–2.13 Å
Sb ×4 at 0.4165 0.2524 0.7476; neighbours 3 O at 1.95–2.00 Å
Sb ×4 at 0.2485 0.0778 0.2552; neighbours 3 O at 1.95–1.97 Å
Sb ×4 at 0.0836 0.2503 0.7496; neighbours 3 O at 1.94–2.01 Å
Pb ×4 at 0.2426 0.4012 0.2479; neighbours 4 O at 2.22–2.90 Å
O ×2 at 0.5000 0.1782 0.5000; neighbours 2 Sb at 2.00 Å, 1 Fe at 2.07 Å
O ×4 at 0.1713 0.9999 0.0134; neighbours 1 Sb at 1.95 Å, 1 Fe at 2.06 Å, 1 Pb at 2.22 Å
O ×4 at 0.3320 0.5012 0.5059; neighbours 1 Sb at 1.96 Å, 1 Fe at 2.02 Å, 1 Pb at 2.22 Å
O ×2 at 0.5000 0.1855 0.0000; neighbours 2 Sb at 1.98 Å, 1 Fe at 2.17 Å
O ×2 at 0.0000 0.3220 0.0000; neighbours 2 Sb at 2.00 Å, 1 Fe at 2.15 Å
O ×2 at 0.0000 0.3269 0.5000; neighbours 2 Sb at 2.01 Å, 1 Fe at 2.10 Å
O ×4 at 0.0148 0.1213 0.2600; neighbours 1 Sb at 1.94 Å, 2 Fe at 2.04–2.13 Å
O ×4 at 0.1217 0.4764 0.7357; neighbours 1 Sb at 1.97 Å, 2 Fe at 2.05–2.18 Å
O ×4 at 0.4835 0.3821 0.2608; neighbours 1 Sb at 1.95 Å, 2 Fe at 2.02–2.11 Å, 1 Pb at 2.90 Å
O ×4 at 0.3939 0.0274 0.7438; neighbours 2 Fe at 1.97–2.01 Å, 1 Pb at 2.22 Å
Volume 213.8 Å³ per formula unit, formation energy -1.489 eV/atom

---

Rb3YO3
Space group P2_1/c (No. 14), 28 atoms in the conventional cell
Cell: a = 7.669 Å, b = 7.296 Å, c = 11.759 Å, β = 92.66 °
Rb ×4 at 0.6436 0.8406 0.5778; neighbours 4 O at 2.75–2.94 Å
Rb ×4 at 0.0727 0.1257 0.6635; neighbours 6 O at 2.76–3.56 Å
Rb ×4 at 0.6188 0.3032 0.6891; neighbours 5 O at 2.69–3.28 Å
Y ×4 at 0.1602 0.5935 0.5713; neighbours 4 O at 2.09–2.20 Å
O ×4 at 0.2603 0.8604 0.5545; neighbours 1 Y at 2.11 Å, 6 Rb at 2.76–3.54 Å
O ×4 at 0.8796 0.5469 0.5924; neighbours 2 Y at 2.19 Å, 4 Rb at 2.81–3.50 Å
O ×4 at 0.2971 0.4488 0.7000; neighbours 1 Y at 2.09 Å, 5 Rb at 2.69–3.56 Å
Volume 164.3 Å³ per formula unit, formation energy -2.162 eV/atom

---

RbCo2S2
Space group I4/mmm (No. 139), 10 atoms in the conventional cell
Cell: a = 3.735 Å, c = 13.767 Å
Rb ×2 at 0.0000 0.0000 0.0000; neighbours 8 S at 3.35 Å
Co ×4 at 0.0000 0.5000 0.2500; neighbours 4 S at 2.33 Å
S ×4 at 0.0000 0.0000 0.3507; neighbours 4 Co at 2.33 Å, 4 Rb at 3.35 Å
Volume 96.0 Å³ per formula unit, formation energy -0.726 eV/atom

---

Cd
Space group R-3m (No. 166), 3 atoms in the conventional cell
Cell: a = 3.187 Å, c = 7.207 Å
Cd ×3 at 0.0000 0.0000 0.0000; neighbours 12 Cd at 3.03–3.19 Å
Volume 21.1 Å³ per formula unit, formation energy 0.015 eV/atom
Same arrangement of atoms: Hg